Relaxed crystal structures (calculated, ±5 kJ/mol per atom)

### LaSm3O6
Space group Cm (No. 8), 60 atoms in the conventional cell
Cell: a = 14.281 Å, b = 3.638 Å, c = 17.836 Å, β = 100.32 °
La ×2 at 0.1887 0.5000 0.0677
La ×2 at 0.1880 0.5000 0.5711
La ×2 at 0.3116 0.0000 0.4300
Sm ×2 at 0.3107 0.0000 0.9299
Sm ×2 at 0.4650 0.5000 0.0941
Sm ×2 at 0.4666 0.5000 0.5967
Sm ×2 at 0.0324 0.0000 0.4057
Sm ×2 at 0.0303 0.0000 0.9070
Sm ×2 at 0.1337 0.5000 0.2439
Sm ×2 at 0.1351 0.5000 0.7479
Sm ×2 at 0.3659 0.0000 0.2540
Sm ×2 at 0.3649 0.0000 0.7569
O ×2 at 0.4721 0.0000 0.1708
O ×2 at 0.4717 0.0000 0.6728
O ×2 at 0.0293 0.5000 0.3286
O ×2 at 0.0275 0.5000 0.8299
O ×2 at 0.3272 0.5000 0.0111
O ×2 at 0.3272 0.5000 0.5169
O ×2 at 0.1726 0.0000 0.4840
O ×2 at 0.1751 0.0000 0.9808
O ×2 at 0.2998 0.5000 0.1873
O ×2 at 0.2974 0.5000 0.6916
O ×2 at 0.2046 0.0000 0.3073
O ×2 at 0.2067 0.0000 0.8119
O ×2 at 0.4998 0.0000 0.5003
O ×2 at 0.4995 0.0000 0.9997
O ×2 at 0.1249 0.0000 0.1429
O ×2 at 0.1257 0.0000 0.6473
O ×2 at 0.3743 0.5000 0.3541
O ×2 at 0.3717 0.5000 0.8578
Volume 151.9 Å³ per formula unit, formation energy -3601 kJ/mol

### Li2Fe2Si8O19
Space group C2 (No. 5), 62 atoms in the conventional cell
Cell: a = 13.482 Å, b = 4.959 Å, c = 12.374 Å, β = 108.13 °
Li ×4 at 0.1088 0.2865 0.6434
Fe ×4 at 0.1995 0.4966 0.4048
Si ×4 at 0.1215 0.6710 0.9291
Si ×4 at 0.0062 0.1567 0.1696
Si ×4 at 0.0673 0.9780 0.4179
Si ×4 at 0.2845 0.9532 0.8331
O ×4 at 0.0219 0.8707 0.8939
O ×4 at 0.0831 0.3680 0.8929
O ×4 at 0.9998 0.1255 0.2977
O ×4 at 0.0688 0.6610 0.4091
O ×4 at 0.2005 0.7551 0.8615
O ×4 at 0.1796 0.1236 0.4609
O ×4 at 0.2359 0.0961 0.7126
O ×4 at 0.6187 0.7613 0.1712
O ×4 at 0.3233 0.1710 0.9355
O ×2 at 0.0000 0.0893 0.5000
Volume 393.1 Å³ per formula unit, formation energy -8497 kJ/mol

### Pd2AuHg
Space group Fm-3m (No. 225), 16 atoms in the conventional cell
Cell: a = 6.370 Å
Hg ×4 at 0.5000 0.5000 0.5000
Pd ×8 at 0.7500 0.2500 0.2500
Au ×4 at 0.5000 0.0000 0.5000
Volume 64.6 Å³ per formula unit, formation energy -104 kJ/mol
Same arrangement of atoms: ScRh2Ga, Zr2TcRh, LiSc2Tc, NbCo2Ga

### SrPdSi
Space group P2_13 (No. 198), 12 atoms in the conventional cell
Cell: a = 6.483 Å
Sr ×4 at 0.1296 0.8704 0.3704
Si ×4 at 0.6625 0.8375 0.1625
Pd ×4 at 0.0891 0.4109 0.5891
Volume 68.1 Å³ per formula unit, formation energy -211 kJ/mol
Same arrangement of atoms: EuIrP, BaPtAs, SrPtSi, BaPdSi

### MgCr2O4
Space group Cm (No. 8), 84 atoms in the conventional cell
Cell: a = 10.210 Å, b = 5.854 Å, c = 14.429 Å, β = 90.77 °
Mg ×2 at 0.5022 0.5000 0.9547
Mg ×2 at 0.6683 0.0000 0.6247
Mg ×2 at 0.6670 0.0000 0.9971
Mg ×2 at 0.8296 0.5000 0.2919
Mg ×2 at 0.5033 0.5000 0.7099
Mg ×2 at 0.6650 0.0000 0.3754
Cr ×4 at 0.7535 0.2481 0.8333
Cr ×2 at 0.5060 0.0000 0.8325
Cr ×4 at 0.9166 0.7499 0.5004
Cr ×2 at 0.8356 0.5000 0.6669
Cr ×2 at 0.6667 0.5000 0.5004
Cr ×4 at 0.5782 0.7482 0.1674
Cr ×2 at 0.9974 0.0000 0.3346
Cr ×2 at 0.8304 0.0000 0.1680
Cr ×2 at 0.8298 0.5000 0.0423
O ×2 at 0.8229 0.0000 0.9112
O ×2 at 0.6701 0.0000 0.7602
O ×4 at 0.5946 0.2347 0.9085
O ×4 at 0.9115 0.7274 0.7533
O ×2 at 0.9862 0.5000 0.5796
O ×2 at 0.8432 0.5000 0.9087
O ×4 at 0.7589 0.7285 0.5788
O ×2 at 0.8315 0.5000 0.4277
O ×2 at 0.6865 0.5000 0.7526
O ×4 at 0.5742 0.7284 0.4207
O ×2 at 0.6467 0.5000 0.2476
O ×2 at 0.5017 0.5000 0.5725
O ×2 at 0.9942 0.0000 0.0943
O ×4 at 0.9212 0.2281 0.2466
O ×2 at 0.8471 0.0000 0.4201
O ×4 at 0.7405 0.2433 0.0923
O ×2 at 0.6637 0.0000 0.2384
O ×2 at 0.5057 0.0000 0.0863
Volume 71.9 Å³ per formula unit, formation energy -1745 kJ/mol

### Al2Se3
Space group P1 (No. 1), 10 atoms in the conventional cell
Cell: a = 5.930 Å, b = 7.229 Å, c = 7.444 Å, α = 61.15 °, β = 82.06 °, γ = 86.84 °
Al ×1 at 0.3141 0.6238 0.1980
Al ×1 at 0.9467 0.5332 0.1264
Al ×1 at 0.4139 0.4334 0.6614
Al ×1 at 0.8458 0.4714 0.6375
Se ×1 at 0.6671 0.7911 0.0538
Se ×1 at 0.9638 0.2170 0.5137
Se ×1 at 0.1594 0.7177 0.4877
Se ×1 at 0.3706 0.2440 0.4657
Se ×1 at 0.8805 0.2788 0.0106
Se ×1 at 0.2716 0.1896 0.0119
Volume 138.4 Å³ per formula unit, formation energy -267 kJ/mol